Reactions of BaCl2 with chlorides of the lanthanides (calculated, from a machine-learned potential, ±1.7 kcal/mol)

element,reaction,reaction energy per formula unit formed (kcal/mol),change in volume (%)
La,LaCl3 + 2 BaCl2 = Ba2LaCl7,3,2.7
Eu,EuCl3 + 2 BaCl2 = Ba2EuCl7,-3,3.3
Gd,GdCl3 + 2 BaCl2 = Ba2GdCl7,-3,3.4
Tb,TbCl3 + 2 BaCl2 = Ba2TbCl7,-5,3.3
Dy,DyCl3 + 2 BaCl2 = Ba2DyCl7,-6,2.8
Ho,HoCl3 + 2 BaCl2 = Ba2HoCl7,-17,-8.9
Er,ErCl3 + 2 BaCl2 = Ba2ErCl7,-16,-9.0
Tm,TmCl3 + 2 BaCl2 = Ba2TmCl7,-6,-2.5

* * *

Reactions of NaCl with chlorides of the 3d metals (±0.05 eV)

element  reaction                   reaction energy per formula unit formed (eV)
Mn       MnCl2 + 2 NaCl → Na2MnCl4  -0.01
Fe       FeCl2 + 2 NaCl → Na2FeCl4  0.02
Co       CoCl2 + 2 NaCl → Na2CoCl4  0.10
Zn       ZnCl2 + 2 NaCl → Na2ZnCl4  -0.11

* * *

Reactions of AlCl3 with chlorides of the alkali metals (±1 kcal/mol)

Li: reaction LiCl + AlCl3 -> LiAlCl4; reaction energy per formula unit formed -3 kcal/mol; change in volume 16.1 %. Na: reaction NaCl + AlCl3 -> NaAlCl4; reaction energy per formula unit formed -6 kcal/mol; change in volume 14.2 %. K: reaction KCl + AlCl3 -> KAlCl4; reaction energy per formula unit formed -14 kcal/mol; change in volume 12.3 %. Rb: reaction RbCl + AlCl3 -> RbAlCl4; reaction energy per formula unit formed -17 kcal/mol; change in volume 11.2 %. Cs: reaction CsCl + AlCl3 -> CsAlCl4; reaction energy per formula unit formed -20 kcal/mol; change in volume 20.0 %.

* * *

Reactions of CsCl with chlorides of group 13 (±7 kJ/mol)

| element | reaction | reaction energy per formula unit formed (kJ/mol) | change in volume (%) |
| --- | --- | --- | --- |
| Al | AlCl3 + 3 CsCl = Cs3AlCl6 | -34 | 13.6 |
| Ga | GaCl3 + 3 CsCl = Cs3GaCl6 | -22 | 6.0 |
| Tl | TlCl3 + 3 CsCl = Cs3TlCl6 | -16 | 19.8 |

* * *

Reactions of RbCl with chlorides of group 13

| element | reaction | reaction energy per formula unit formed (kJ/mol) |
| --- | --- | --- |
| Al | AlCl3 + 3 RbCl ⟶ Rb3AlCl6 | -12 |
| Ga | GaCl3 + 3 RbCl ⟶ Rb3GaCl6 | 2 |
| Tl | TlCl3 + 3 RbCl ⟶ Rb3TlCl6 | -73 |

* * *

Reactions of KCl with chlorides of the lanthanides (±0.07 eV)

element  reaction                  reaction energy per formula unit formed (eV)
Eu       2 EuCl3 + KCl -> KEu2Cl7  -0.14
Gd       2 GdCl3 + KCl -> KGd2Cl7  -0.15
Tb       2 TbCl3 + KCl -> KTb2Cl7  -0.27
Dy       2 DyCl3 + KCl -> KDy2Cl7  -0.37
Ho       2 HoCl3 + KCl -> KHo2Cl7  -1.33
Er       2 ErCl3 + KCl -> KEr2Cl7  -1.31
Tm       2 TmCl3 + KCl -> KTm2Cl7  -0.42

* * *

Reactions of TaCl5 with chlorides of the alkali metals (±6 kJ/mol)

{"element": "Na", "reaction": "NaCl + TaCl5 ⟶ NaTaCl6", "reaction energy per formula unit formed (kJ/mol)": "-9"}
{"element": "K", "reaction": "KCl + TaCl5 ⟶ KTaCl6", "reaction energy per formula unit formed (kJ/mol)": "-33"}
{"element": "Rb", "reaction": "RbCl + TaCl5 ⟶ RbTaCl6", "reaction energy per formula unit formed (kJ/mol)": "-55"}
{"element": "Cs", "reaction": "CsCl + TaCl5 ⟶ CsTaCl6", "reaction energy per formula unit formed (kJ/mol)": "-73"}

* * *

Reactions of ErCl3 with chlorides of the alkali metals (±0.07 eV)

| element | reaction | energy per formula unit of product (eV) |
| --- | --- | --- |
| Li | 3 LiCl + ErCl3 → Li3ErCl6 | -0.36 |
| Na | 3 NaCl + ErCl3 → Na3ErCl6 | -0.53 |
| K | 3 KCl + ErCl3 → K3ErCl6 | -1.02 |
| Rb | 3 RbCl + ErCl3 → Rb3ErCl6 | -1.25 |
| Cs | 3 CsCl + ErCl3 → Cs3ErCl6 | -1.45 |

* * *

Reactions of KCl with chlorides of the 3d metals (±4 kJ/mol)

| element | reaction | reaction energy per formula unit formed (kJ/mol) | change in volume (%) |
| --- | --- | --- | --- |
| Mn | MnCl2 + KCl = KMnCl3 | -19 | -7.5 |
| Fe | FeCl2 + KCl = KFeCl3 | -19 | -7.2 |
| Co | CoCl2 + KCl = KCoCl3 | 4 | -7.4 |
| Ni | NiCl2 + KCl = KNiCl3 | -6 | -3.3 |
| Cu | CuCl2 + KCl = KCuCl3 | -13 | -6.4 |

* * *

Mixtures of solids and their lowest-energy products at 0 K

PdCl2 + HCl: no products of lower energy found
LaCl3 + NaCl: no products of lower energy found